# Reaction energies between solids at 0 K (computed, from a machine-learned potential)

V2O5 + 3 SrO -> Sr3V2O8
Formation energies (eV): V2O5 -16.27; SrO -6.15; Sr3V2O8 -39.95.
ΔE = 1×(-39.95) − 1×(-16.27) − 3×(-6.15) = -5.23 ± 0.2 eV

BaBr2 + 2 FeBr3 -> BaFe2Br8
Formation energies (eV): BaBr2 -7.75; FeBr3 -2.62; BaFe2Br8 -12.94.
ΔE = 1×(-12.94) − 1×(-7.75) − 2×(-2.62) = 0.05 ± 0.08 eV

---

CsBr + CuBr2 = CsCuBr3
Formation energies (kcal/mol): CsBr -95.6; CuBr2 -29.7; CsCuBr3 -129.0.
ΔE = 1×(-129.0) − 1×(-95.6) − 1×(-29.7) ≈ -4 ± 0.8 kcal/mol

2 CaO + 3 SnO2 = Ca2Sn3O8
Formation energies (kcal/mol): CaO -152; SnO2 -138; Ca2Sn3O8 -735.
ΔE = 1×(-735) − 2×(-152) − 3×(-138) = -17 ± 5 kcal/mol

InBr3 + 3 LiBr = Li3InBr6
Formation energies (kcal/mol): InBr3 -91.0; LiBr -82.4; Li3InBr6 -336.9.
ΔE = 1×(-336.9) − 1×(-91.0) − 3×(-82.4) ≈ 1 ± 1.7 kcal/mol

---

La2O3 + 2 PdO → Pd2La2O5   -20 ± 3 kcal/mol
In2Se3 + 2 MnSe → Mn2In2Se5   -1 ± 6 kcal/mol
5 Sb2O5 + 3 Na2O → 2 Na3Sb5O14   -230 ± 15 kcal/mol
LaCl3 + 3 SrCl2 → Sr3LaCl9   3 ± 2 kcal/mol
WO3 + 3 Gd2O3 → Gd6WO12   -42 ± 7 kcal/mol
2 RbF + 3 InF3 → Rb2In3F11   -32 ± 3 kcal/mol

---

ZrF4 + PdF2 -> PdZrF6   5 ± 1.3 kcal/mol
Na2O + MnO2 -> Na2MnO3   -43 ± 2 kcal/mol
PdF2 + 2 NaF -> Na2PdF4   -12 ± 1.2 kcal/mol
3 CsCl + 2 AsCl3 -> Cs3As2Cl9   -20 ± 2 kcal/mol
RbBr + PdBr2 -> RbPdBr3   1 ± 0.8 kcal/mol
TiF4 + CuF2 -> CuTiF6   -5 ± 1.3 kcal/mol
3 MnO2 + 2 Li2O -> Li4Mn3O8   -64 ± 6 kcal/mol
Re2O7 + 3 H2O -> 2 ReH3O5   -3 ± 13 kcal/mol